## Cr2S3 with sulfides of the lanthanides (calculated, machine-learned potential, ±3 kcal/mol)

| element | reaction | energy per formula unit of product (kcal/mol) | change in volume (%) |
| --- | --- | --- | --- |
| La | La2S3 + Cr2S3 -> 2 LaCrS3 | -4 | -6.8 |
| Ce | Ce2S3 + Cr2S3 -> 2 CeCrS3 | -4 | -6.8 |
| Nd | Nd2S3 + Cr2S3 -> 2 NdCrS3 | -3 | -6.7 |
| Sm | Sm2S3 + Cr2S3 -> 2 SmCrS3 | -2 | -6.6 |

## Yb2S3 with sulfides of the lanthanides

| element | reaction | energy per formula unit of product (kcal/mol) |
| --- | --- | --- |
| La | La2S3 + Yb2S3 ⟶ 2 LaYbS3 | -6 |
| Ce | Ce2S3 + Yb2S3 ⟶ 2 YbCeS3 | -5 |
| Pr | Pr2S3 + Yb2S3 ⟶ 2 YbPrS3 | -4 |
| Nd | Nd2S3 + Yb2S3 ⟶ 2 YbNdS3 | -4 |
| Dy | Dy2S3 + Yb2S3 ⟶ 2 YbDyS3 | -1 |

## SrS with sulfides of the lanthanides (±15 kJ/mol)

element  reaction               reaction energy per formula unit formed (kJ/mol)
La       La2S3 + SrS = SrLa2S4  -12
Ce       Ce2S3 + SrS = SrCe2S4  -5
Pr       Pr2S3 + SrS = SrPr2S4  -1
Nd       Nd2S3 + SrS = SrNd2S4  0
Sm       Sm2S3 + SrS = SrSm2S4  4
Tb       Tb2S3 + SrS = SrTb2S4  -9
Dy       Dy2S3 + SrS = SrDy2S4  -24
Ho       Ho2S3 + SrS = SrHo2S4  -29
Er       Er2S3 + SrS = SrEr2S4  -35
Tm       Tm2S3 + SrS = SrTm2S4  -39
Lu       Lu2S3 + SrS = SrLu2S4  -46